## Relaxed crystal structures (calculated, ±1.2 kcal/mol per atom)

Li2SO5
Space group P2_1 (No. 4), 16 atoms in the conventional cell
Cell: a = 5.188 Å, b = 4.954 Å, c = 8.007 Å, β = 104.24 °
Li ×2 at 0.6884 0.9968 0.5056; neighbours 4 O at 1.89–1.96 Å
Li ×2 at 0.4876 0.0203 0.1107; neighbours 4 O at 1.88–2.17 Å
S ×2 at 0.7196 0.5012 0.2873; neighbours 4 O at 1.46–1.48 Å
O ×2 at 0.0042 0.4581 0.3124; neighbours 1 S at 1.46 Å, 1 Li at 1.89 Å
O ×2 at 0.5776 0.3926 0.1171; neighbours 1 S at 1.48 Å, 2 Li at 1.88–1.90 Å
O ×2 at 0.6195 0.3619 0.4215; neighbours 1 S at 1.47 Å, 2 Li at 1.93–1.95 Å
O ×2 at 0.6579 0.7916 0.2929; neighbours 1 S at 1.48 Å, 2 Li at 1.89–1.96 Å
O ×2 at 0.0724 0.0153 0.1184; neighbours 1 Li at 2.17 Å
Volume 99.7 Å³ per formula unit, formation energy -285 kcal/mol

---

Na2CdMn2P3O12
Space group P-1 (No. 2), 40 atoms in the conventional cell
Cell: a = 6.661 Å, b = 8.660 Å, c = 8.729 Å, α = 91.40 °, β = 107.30 °, γ = 107.71 °
Na ×2 at 0.7436 0.0260 0.9803; neighbours 8 O at 2.44–2.98 Å
Na ×1 at 0.0000 0.5000 0.5000; neighbours 8 O at 2.28–3.05 Å
Na ×1 at 0.5000 0.5000 0.5000; neighbours 6 O at 2.32–2.62 Å
Mn ×2 at 0.6431 0.0702 0.3813; neighbours 6 O at 2.07–2.33 Å
Mn ×2 at 0.8547 0.6119 0.9365; neighbours 6 O at 1.89–2.28 Å
Cd ×2 at 0.7621 0.7349 0.2743; neighbours 6 O at 2.23–2.42 Å
P ×2 at 0.7544 0.2880 0.7256; neighbours 4 O at 1.51–1.56 Å
P ×2 at 0.8704 0.8622 0.6620; neighbours 4 O at 1.53–1.57 Å
P ×2 at 0.6236 0.3459 0.1232; neighbours 4 O at 1.52–1.57 Å
O ×2 at 0.7812 0.2670 0.5608; neighbours 1 P at 1.51 Å, 1 Mn at 2.07 Å, 1 Na at 2.28 Å
O ×2 at 0.7484 0.4652 0.7444; neighbours 1 P at 1.55 Å, 1 Mn at 1.89 Å, 2 Na at 2.37–3.05 Å
O ×2 at 0.8260 0.7168 0.5400; neighbours 1 P at 1.53 Å, 1 Cd at 2.25 Å, 2 Na at 2.32–2.55 Å
O ×2 at 0.6726 0.4593 0.2755; neighbours 1 P at 1.52 Å, 1 Cd at 2.28 Å, 2 Na at 2.38–2.62 Å
O ×2 at 0.5423 0.1719 0.7466; neighbours 1 P at 1.53 Å, 1 Mn at 2.16 Å, 1 Cd at 2.36 Å, 1 Na at 2.66 Å
O ×2 at 0.9584 0.2599 0.8513; neighbours 1 P at 1.56 Å, 1 Mn at 1.97 Å, 1 Cd at 2.42 Å, 1 Na at 2.59 Å
O ×2 at 0.6840 0.9369 0.6119; neighbours 1 P at 1.53 Å, 2 Mn at 2.18–2.33 Å
O ×2 at 0.8106 0.4189 0.0449; neighbours 1 P at 1.57 Å, 2 Mn at 1.93–2.28 Å
O ×2 at 0.8913 0.8087 0.8345; neighbours 1 P at 1.57 Å, 1 Mn at 1.92 Å, 2 Na at 2.45–2.81 Å
O ×2 at 0.6211 0.1736 0.1571; neighbours 1 P at 1.52 Å, 1 Mn at 2.16 Å, 2 Na at 2.44 Å
O ×2 at 0.9045 0.0072 0.3213; neighbours 1 P at 1.54 Å, 1 Mn at 2.17 Å, 1 Cd at 2.23 Å, 1 Na at 2.87 Å
O ×2 at 0.6024 0.6676 0.0012; neighbours 1 P at 1.54 Å, 1 Mn at 2.10 Å, 1 Cd at 2.28 Å, 1 Na at 2.98 Å
Volume 227.2 Å³ per formula unit, formation energy -1121 kcal/mol

---

Li8NiO4F2
Space group P-1 (No. 2), 30 atoms in the conventional cell
Cell: a = 5.184 Å, b = 5.447 Å, c = 10.509 Å, α = 77.16 °, β = 79.86 °, γ = 63.54 °
Li ×2 at 0.2519 0.8411 0.3174; neighbours 1 F at 1.81 Å, 3 O at 1.84–2.07 Å
Li ×2 at 0.3767 0.8318 0.6828; neighbours 1 F at 1.87 Å, 3 O at 1.88–2.00 Å
Li ×2 at 0.6324 0.8815 0.1880; neighbours 1 F at 1.86 Å, 3 O at 1.89–2.04 Å
Li ×2 at 0.7421 0.8540 0.5320; neighbours 3 O at 1.97–2.03 Å, 1 F at 2.02 Å
Li ×2 at 0.5840 0.7648 0.9834; neighbours 3 O at 1.86–2.03 Å
Li ×2 at 0.0181 0.7616 0.8271; neighbours 2 F at 1.76–1.93 Å, 2 O at 1.81–1.85 Å
Li ×2 at 0.9317 0.5333 0.3436; neighbours 2 O at 1.86–1.89 Å, 2 F at 1.93–1.94 Å
Li ×2 at 0.6624 0.4488 0.8282; neighbours 1 F at 1.89 Å, 3 O at 1.95–2.01 Å
Ni ×1 at 0.0000 0.0000 0.0000; neighbours 4 O at 1.96–1.99 Å
Ni ×1 at 0.5000 0.5000 0.5000; neighbours 4 O at 1.91–2.01 Å
O ×2 at 0.2925 0.9338 0.1151; neighbours 6 Li at 1.85–2.07 Å, 1 Ni at 1.96 Å
O ×2 at 0.3200 0.7867 0.8774; neighbours 5 Li at 1.81–2.00 Å, 1 Ni at 1.99 Å
O ×2 at 0.5711 0.8191 0.3879; neighbours 6 Li at 1.88–2.04 Å, 1 Ni at 2.01 Å
O ×2 at 0.6990 0.5209 0.6312; neighbours 5 Li at 1.84–2.01 Å, 1 Ni at 1.91 Å
F ×2 at 0.9710 0.5711 0.1555; neighbours 4 Li at 1.76–1.93 Å
F ×2 at 0.0389 0.8408 0.6380; neighbours 5 Li at 1.81–2.02 Å
Volume 129.0 Å³ per formula unit, formation energy -751 kcal/mol

---

Mg3Ga2N4
Space group C2/c (No. 15), 36 atoms in the conventional cell
Cell: a = 9.658 Å, b = 7.713 Å, c = 5.301 Å, β = 90.15 °
Mg ×8 at 0.6103 0.3719 0.0544; neighbours 5 N at 2.15–2.40 Å
Mg ×4 at 0.5000 0.1257 0.7500; neighbours 6 N at 2.10–2.54 Å
Ga ×8 at 0.3021 0.8800 0.6205; neighbours 4 N at 1.91–2.00 Å
N ×8 at 0.6086 0.3376 0.5053; neighbours 2 Ga at 1.99 Å, 4 Mg at 2.15–2.40 Å
N ×8 at 0.3483 0.9029 0.9688; neighbours 2 Ga at 1.91 Å, 4 Mg at 2.10–2.54 Å
Volume 98.7 Å³ per formula unit, formation energy -135 kcal/mol

---

BiP2O7
Space group P-1 (No. 2), 20 atoms in the conventional cell
Cell: a = 6.706 Å, b = 6.882 Å, c = 6.889 Å, α = 73.93 °, β = 78.63 °, γ = 86.40 °
Bi ×2 at 0.8407 0.6996 0.1716; neighbours 6 O at 2.11–2.86 Å
P ×2 at 0.7059 0.3873 0.6482; neighbours 4 O at 1.50–1.62 Å
P ×2 at 0.7436 0.2044 0.3011; neighbours 4 O at 1.49–1.57 Å
O ×2 at 0.5075 0.5778 0.2508; neighbours 1 P at 1.50 Å, 1 Bi at 2.34 Å
O ×2 at 0.4622 0.7904 0.7762; neighbours 1 P at 1.57 Å
O ×2 at 0.1799 0.0017 0.7078; neighbours 1 P at 1.49 Å, 1 Bi at 2.41 Å
O ×2 at 0.6909 0.2183 0.5291; neighbours 2 P at 1.57–1.62 Å
O ×2 at 0.8402 0.2919 0.8018; neighbours 1 P at 1.51 Å, 1 Bi at 2.19 Å
O ×2 at 0.8892 0.3731 0.1776; neighbours 1 P at 1.51 Å, 2 Bi at 2.24–2.86 Å
O ×2 at 0.8005 0.5776 0.4933; neighbours 1 P at 1.52 Å, 1 Bi at 2.11 Å
Volume 149.7 Å³ per formula unit, formation energy -438 kcal/mol

---

ZrRh2Ge
Space group I4/mmm (No. 139), 8 atoms in the conventional cell
Cell: a = 4.069 Å, c = 7.374 Å
Zr ×2 at 0.5000 0.5000 0.5000; neighbours 8 Rh at 2.75 Å, 6 Ge at 2.88–3.69 Å, 4 Zr at 4.07 Å
Ge ×2 at 0.5000 0.5000 0.0000; neighbours 8 Rh at 2.75 Å, 6 Zr at 2.88–3.69 Å
Rh ×4 at 0.0000 0.5000 0.2500; neighbours 4 Zr at 2.75 Å, 4 Ge at 2.75 Å, 4 Rh at 2.88 Å
Volume 61.1 Å³ per formula unit, formation energy -78 kcal/mol
Same arrangement of atoms: ScCu2Ag